## Crystal structures (computed, machine-learned potential, ±0.05 eV per atom)

### Sr3Sb3N5
Space group P-1 (No. 2), 22 atoms in the conventional cell
Cell: a = 5.994 Å, b = 7.481 Å, c = 10.332 Å, α = 102.00 °, β = 99.65 °, γ = 95.30 °
Sr ×2 at 0.7316 0.3760 0.5385; neighbours 4 N at 2.50–3.44 Å
Sr ×2 at 0.7323 0.8816 0.9475; neighbours 6 N at 2.50–2.97 Å
Sr ×2 at 0.7350 0.8110 0.2721; neighbours 4 N at 2.57–2.65 Å
Sb ×2 at 0.7830 0.3886 0.9233; neighbours 3 N at 2.01–2.06 Å
Sb ×2 at 0.7291 0.9187 0.6242; neighbours 3 N at 2.01–2.07 Å
Sb ×2 at 0.1905 0.7258 0.7696; neighbours 3 N at 2.03–2.07 Å
N ×2 at 0.9905 0.9301 0.7849; neighbours 2 Sb at 2.03–2.07 Å, 3 Sr at 2.52–2.97 Å
N ×2 at 0.7129 0.6857 0.4838; neighbours 1 Sb at 2.01 Å, 4 Sr at 2.50–3.44 Å
N ×2 at 0.8743 0.6329 0.0628; neighbours 2 Sb at 2.04–2.06 Å, 2 Sr at 2.55–2.60 Å
N ×2 at 0.4420 0.8778 0.7071; neighbours 2 Sb at 2.07 Å, 3 Sr at 2.63–2.81 Å
N ×2 at 0.3323 0.7833 0.9692; neighbours 2 Sb at 2.01–2.03 Å, 2 Sr at 2.50–2.56 Å
Volume 221.4 Å³ per formula unit, formation energy -3.85 eV per formula unit

### MgCd2Fe4O8
Space group Imm2 (No. 44), 30 atoms in the conventional cell
Cell: a = 5.979 Å, b = 6.299 Å, c = 9.324 Å
Mg ×2 at 0.5000 0.5000 0.3973; neighbours 4 O at 1.95–2.04 Å
Cd ×2 at 0.0000 0.0000 0.1937; neighbours 4 O at 2.08–2.27 Å
Cd ×2 at 0.5000 0.0000 0.3436; neighbours 4 O at 2.15–2.19 Å
Fe ×4 at 0.5000 0.7596 0.0034; neighbours 6 O at 2.00–2.12 Å
Fe ×4 at 0.7863 0.5000 0.1971; neighbours 5 O at 1.95–2.16 Å, 1 Fe at 2.56 Å
O ×4 at 0.5000 0.7047 0.2276; neighbours 1 Mg at 2.04 Å, 3 Fe at 2.12–2.16 Å, 1 Cd at 2.15 Å
O ×4 at 0.2652 0.0000 0.0195; neighbours 1 Mg at 1.95 Å, 2 Fe at 2.07 Å, 1 Cd at 2.27 Å
O ×4 at 0.0000 0.7020 0.2901; neighbours 3 Fe at 2.00 Å, 1 Cd at 2.08 Å
O ×4 at 0.7834 0.0000 0.4923; neighbours 3 Fe at 1.95–2.09 Å, 1 Cd at 2.19 Å
Volume 175.6 Å³ per formula unit, formation energy -23.28 eV per formula unit

### KNa2Sb
Space group Fm-3m (No. 225), 16 atoms in the conventional cell
Cell: a = 7.659 Å
K ×4 at 0.0000 0.0000 0.0000; neighbours 8 Na at 3.32 Å, 6 Sb at 3.83 Å
Na ×8 at 0.7500 0.7500 0.7500; neighbours 4 Sb at 3.32 Å, 4 K at 3.32 Å, 6 Na at 3.83 Å
Sb ×4 at 0.5000 0.0000 0.0000; neighbours 8 Na at 3.32 Å, 6 K at 3.83 Å
Volume 112.3 Å³ per formula unit, formation energy -2.18 eV per formula unit
Same arrangement of atoms: BeTiCu2, HfZrOs2, ScPt2Cd, Zr2ReRh

### Ho2Mo2C3
Space group C2/m (No. 12), 14 atoms in the conventional cell
Cell: a = 11.295 Å, b = 3.342 Å, c = 5.626 Å, β = 107.74 °
Ho ×4 at 0.1140 0.5000 0.3220; neighbours 5 C at 2.40–2.55 Å, 7 Mo at 3.16–3.43 Å, 6 Ho at 3.34–3.75 Å
Mo ×4 at 0.3504 0.5000 0.1282; neighbours 4 C at 2.03–2.12 Å, 4 Mo at 2.83–3.34 Å, 7 Ho at 3.16–3.43 Å
C ×2 at 0.0000 0.0000 0.0000; neighbours 2 Mo at 2.03 Å, 4 Ho at 2.51 Å
C ×4 at 0.2691 0.0000 0.2436; neighbours 3 Mo at 2.10 Å, 3 Ho at 2.40–2.55 Å
Volume 101.1 Å³ per formula unit, formation energy -2.84 eV per formula unit

### USiSe
Space group I4/mmm (No. 139), 12 atoms in the conventional cell
Cell: a = 3.861 Å, c = 16.873 Å
U ×4 at 0.0000 0.0000 0.8687; neighbours 5 Se at 2.89–3.06 Å, 4 Si at 2.94 Å
Si ×4 at 0.0000 0.5000 0.5000; neighbours 4 U at 2.94 Å
Se ×4 at 0.0000 0.0000 0.6876; neighbours 5 U at 2.89–3.06 Å
Volume 62.9 Å³ per formula unit, formation energy -3.18 eV per formula unit
Same arrangement of atoms: ThSiSe, ThSiS

### Ga3V8Mo4S24
Space group P1 (No. 1), 39 atoms in the conventional cell
Cell: a = 6.787 Å, b = 9.641 Å, c = 11.786 Å, α = 113.37 °, β = 106.23 °, γ = 91.19 °
V ×1 at 0.4102 0.7997 0.8089; neighbours 6 S at 2.28–2.54 Å, 1 Mo at 2.75 Å
V ×1 at 0.7451 0.1354 0.4760; neighbours 6 S at 2.28–2.55 Å, 1 Mo at 2.75 Å
V ×1 at 0.9333 0.3195 0.8575; neighbours 6 S at 2.28–2.53 Å, 2 Mo at 2.83–2.86 Å
V ×1 at 0.2688 0.6587 0.5249; neighbours 6 S at 2.28–2.55 Å, 1 Mo at 2.75 Å
V ×1 at 0.6024 0.9937 0.1915; neighbours 6 S at 2.28–2.54 Å, 1 Mo at 2.76 Å
V ×1 at 0.7890 0.6101 0.0032; neighbours 6 S at 2.28–2.53 Å, 2 Mo at 2.82–2.85 Å
V ×1 at 0.1258 0.9423 0.6664; neighbours 6 S at 2.28–2.54 Å, 1 Mo at 2.76 Å
V ×1 at 0.4602 0.2773 0.3336; neighbours 6 S at 2.28–2.55 Å, 1 Mo at 2.76 Å
Ga ×1 at 0.0060 0.0011 0.0003; neighbours 4 S at 2.26 Å
Ga ×1 at 0.3404 0.3359 0.6677; neighbours 4 S at 2.27 Å
Ga ×1 at 0.6739 0.6714 0.3352; neighbours 4 S at 2.26 Å
Mo ×1 at 0.2046 0.6003 0.0043; neighbours 6 S at 2.34–2.58 Å, 1 Mo at 2.65 Å, 2 V at 2.82 Å
Mo ×1 at 0.5326 0.9315 0.6664; neighbours 6 S at 2.33–2.58 Å, 3 V at 2.75–2.76 Å
Mo ×1 at 0.8665 0.2676 0.3335; neighbours 6 S at 2.33–2.59 Å, 3 V at 2.75 Å
Mo ×1 at 0.0743 0.4695 0.1357; neighbours 6 S at 2.34–2.59 Å, 1 Mo at 2.65 Å, 2 V at 2.85 Å
S ×1 at 0.7297 0.8652 0.0003; neighbours 1 Ga at 2.26 Å, 3 V at 2.50 Å
S ×1 at 0.0642 0.1979 0.6664; neighbours 1 Ga at 2.27 Å, 3 V at 2.50 Å
S ×1 at 0.3974 0.5328 0.3330; neighbours 1 Ga at 2.27 Å, 2 V at 2.51 Å, 1 Mo at 2.56 Å
S ×1 at 0.5756 0.7143 0.1532; neighbours 1 Ga at 2.27 Å, 2 V at 2.51–2.54 Å, 1 Mo at 2.55 Å
S ×1 at 0.9078 0.0421 0.8171; neighbours 1 Ga at 2.27 Å, 2 V at 2.52–2.54 Å, 1 Mo at 2.58 Å
S ×1 at 0.2421 0.3788 0.4847; neighbours 1 Ga at 2.28 Å, 2 V at 2.54 Å, 1 Mo at 2.58 Å
S ×1 at 0.4235 0.5605 0.8495; neighbours 1 Ga at 2.28 Å, 2 V at 2.53 Å, 1 Mo at 2.58 Å
S ×1 at 0.7574 0.8945 0.5160; neighbours 1 Ga at 2.26 Å, 2 V at 2.54 Å, 1 Mo at 2.57 Å
S ×1 at 0.0908 0.2272 0.1810; neighbours 1 Ga at 2.28 Å, 1 V at 2.55 Å, 2 Mo at 2.59 Å
S ×1 at 0.2731 0.8630 0.0008; neighbours 1 Ga at 2.27 Å, 2 V at 2.54 Å, 1 Mo at 2.58 Å
S ×1 at 0.6058 0.1953 0.6663; neighbours 1 Ga at 2.28 Å, 2 V at 2.53 Å, 1 Mo at 2.58 Å
S ×1 at 0.9393 0.5313 0.3330; neighbours 1 Ga at 2.27 Å, 1 V at 2.55 Å, 2 Mo at 2.58 Å
S ×1 at 0.7359 0.3700 0.9947; neighbours 2 V at 2.29 Å, 1 Mo at 2.34 Å
S ×1 at 0.0789 0.7053 0.6667; neighbours 3 V at 2.30 Å
S ×1 at 0.4138 0.0410 0.3341; neighbours 3 V at 2.30 Å
S ×1 at 0.9046 0.5390 0.8261; neighbours 2 V at 2.29 Å, 1 Mo at 2.34 Å
S ×1 at 0.2354 0.8733 0.4879; neighbours 2 V at 2.28 Å, 1 Mo at 2.34 Å
S ×1 at 0.5690 0.2083 0.1548; neighbours 2 V at 2.28 Å, 1 Mo at 2.34 Å
S ×1 at 0.0793 0.7286 0.1784; neighbours 1 V at 2.28 Å, 2 Mo at 2.34 Å
S ×1 at 0.4137 0.0499 0.8446; neighbours 2 V at 2.28 Å, 1 Mo at 2.33 Å
S ×1 at 0.7479 0.3861 0.5122; neighbours 2 V at 2.28 Å, 1 Mo at 2.34 Å
S ×1 at 0.2636 0.3575 0.9929; neighbours 1 V at 2.28 Å, 2 Mo at 2.34 Å
S ×1 at 0.5919 0.6939 0.6672; neighbours 2 V at 2.28 Å, 1 Mo at 2.34 Å
S ×1 at 0.9260 0.0304 0.3341; neighbours 2 V at 2.28 Å, 1 Mo at 2.33 Å
Volume 672.1 Å³ per formula unit, formation energy -40.07 eV per formula unit